Relaxed crystal structures (calculated, ±0.04 eV per atom)

Ba2NO6
Space group P-62m (No. 189), 9 atoms in the conventional cell
Cell: a = 6.817 Å, c = 3.900 Å
Ba ×2; neighbours 9 O at 2.78–2.92 Å
N ×1; neighbours 3 O at 1.25 Å
O ×3; neighbours 1 N at 1.25 Å, 2 Ba at 2.92 Å
O ×3; neighbours 4 Ba at 2.78 Å
Volume 156.9 Å³ per formula unit, formation energy -11.60 eV per formula unit

---

NdO3
Space group P-1 (No. 2), 8 atoms in the conventional cell
Cell: a = 3.945 Å, b = 4.494 Å, c = 6.030 Å, α = 77.19 °, β = 83.35 °, γ = 89.15 °
Nd ×2; neighbours 10 O at 2.40–2.56 Å
O ×2; neighbours 1 O at 1.49 Å, 4 Nd at 2.44–2.49 Å
O ×2; neighbours 1 O at 1.51 Å, 3 Nd at 2.40–2.56 Å
O ×2; neighbours 1 O at 1.49 Å, 3 Nd at 2.43–2.49 Å
Volume 51.8 Å³ per formula unit, formation energy -9.06 eV per formula unit

---

U5P3Se2
Space group C2/c (No. 15), 40 atoms in the conventional cell
Cell: a = 6.949 Å, b = 20.058 Å, c = 6.936 Å, β = 109.54 °
U ×8; neighbours 3 P at 2.78–2.84 Å, 3 Se at 2.87–2.89 Å
U ×8; neighbours 4 P at 2.77–2.82 Å, 2 Se at 2.89–2.90 Å
U ×4; neighbours 4 P at 2.80–2.83 Å, 2 Se at 2.84 Å
P ×4; neighbours 6 U at 2.82 Å
P ×4; neighbours 6 U at 2.77–2.81 Å
P ×4; neighbours 6 U at 2.78–2.84 Å
Se ×4; neighbours 6 U at 2.84–2.89 Å
Se ×4; neighbours 6 U at 2.87–2.90 Å
Volume 227.7 Å³ per formula unit, formation energy -14.12 eV per formula unit